# Solid-state reactions, energies at 0 K (calculated, machine-learned potential)

Mg3N2 + Sc2O3 → 3 MgO + 2 ScN
Formation energies (eV): Mg3N2 -4.535; Sc2O3 -19.925; MgO -6.257; ScN -4.271.
ΔE = 3×(-6.257) + 2×(-4.271) − 1×(-4.535) − 1×(-19.925) ≈ -2.85 ± 0.3 eV

2 LiCl + SrI2 → 2 LiI + SrCl2
Formation energies (eV): LiCl -4.25; SrI2 -5.88; LiI -2.82; SrCl2 -8.68.
ΔE = 2×(-2.82) + 1×(-8.68) − 2×(-4.25) − 1×(-5.88) = 0.06 ± 0.05 eV

Ga2S3 + 2 NdN → 2 GaN + Nd2S3
Formation energies (eV): Ga2S3 -4.34; NdN -3.16; GaN -1.37; Nd2S3 -12.11.
ΔE = 2×(-1.37) + 1×(-12.11) − 1×(-4.34) − 2×(-3.16) = -4.19 ± 0.3 eV

3 Rb2O + Nd2Te3 → 3 Rb2Te + Nd2O3
Formation energies (eV): Rb2O -3.358; Nd2Te3 -8.615; Rb2Te -3.519; Nd2O3 -18.724.
ΔE = 3×(-3.519) + 1×(-18.724) − 3×(-3.358) − 1×(-8.615) ≈ -10.59 ± 0.4 eV

MgI2 + CaSe → MgSe + CaI2
Formation energies (eV): MgI2 -3.808; CaSe -4.628; MgSe -3.044; CaI2 -5.569.
ΔE = 1×(-3.044) + 1×(-5.569) − 1×(-3.808) − 1×(-4.628) ≈ -0.18 ± 0.15 eV

3 Cs2O + Nd2S3 → 3 Cs2S + Nd2O3
Formation energies (eV): Cs2O -3.516; Nd2S3 -12.107; Cs2S -3.743; Nd2O3 -18.724.
ΔE = 3×(-3.743) + 1×(-18.724) − 3×(-3.516) − 1×(-12.107) ≈ -7.30 ± 0.3 eV

Rb2Te + MgCl2 → 2 RbCl + MgTe
Formation energies (eV): Rb2Te -3.52; MgCl2 -6.67; RbCl -4.52; MgTe -2.15.
ΔE = 2×(-4.52) + 1×(-2.15) − 1×(-3.52) − 1×(-6.67) = -1.00 ± 0.18 eV

2 ZnI2 + ZrBr4 → 2 ZnBr2 + ZrI4
Formation energies (eV): ZnI2 -2.25; ZrBr4 -7.22; ZnBr2 -3.32; ZrI4 -5.16.
ΔE = 2×(-3.32) + 1×(-5.16) − 2×(-2.25) − 1×(-7.22) = -0.08 ± 0.08 eV


Mg3N2 + Gd2Te3 ⟶ 3 MgTe + 2 GdN   -17 ± 8 kcal/mol
Ga2O3 + La2S3 ⟶ Ga2S3 + La2O3   21 ± 5 kcal/mol
3 SrSe + Y2S3 ⟶ 3 SrS + Y2Se3   13 ± 8 kcal/mol
K2S + BaTe ⟶ K2Te + BaS   -12 ± 3 kcal/mol
3 Ag2O + Ga2S3 ⟶ 3 Ag2S + Ga2O3   -159 ± 7 kcal/mol
2 Gd2Se3 + 3 HfTe2 ⟶ 2 Gd2Te3 + 3 HfSe2   8 ± 13 kcal/mol
3 Li2Te + 2 NdBr3 ⟶ 6 LiBr + Nd2Te3   -41 ± 12 kcal/mol
3 BaS + 2 YBr3 ⟶ 3 BaBr2 + Y2S3   -79 ± 7 kcal/mol


# Median bond lengths in relaxed crystals

| bond | neighbours | average length, median (Å) | average length, middle 80% (Å) | crystals | example |
| --- | --- | --- | --- | --- | --- |
| Mg(II)–N | 3 | 2.07 | 2.04–2.09 | 8 | RbMgN |
| Mg(II)–N | 4 | 2.15 | 2.08–2.20 | 22 | NaMgN |
| Mg(II)–N | 5 | 2.26 | 2.24–2.29 | 5 | Mg3Sc2N4 |
| Mg(II)–N | 6 | 2.29 | 2.19–2.34 | 5 | MgZn2N2 |